## Relaxed crystal structures (calculated, machine-learned potential, ±0.03 eV/atom)

### Ba3IrF6
Space group P-1 (No. 2), 10 atoms in the conventional cell
Cell: a = 6.402 Å, b = 6.434 Å, c = 6.508 Å, α = 104.68 °, β = 98.56 °, γ = 91.32 °
Ba ×1 at 0.0000 0.5000 0.0000; neighbours 6 F at 2.60–2.76 Å
Ba ×1 at 0.5000 0.0000 0.0000; neighbours 6 F at 2.66–2.83 Å
Ba ×1 at 0.0000 0.0000 0.5000; neighbours 6 F at 2.59–2.69 Å
Ir ×1 at 0.0000 0.0000 0.0000; neighbours 2 F at 2.08 Å
F ×2 at 0.1457 0.7772 0.7840; neighbours 1 Ir at 2.08 Å, 3 Ba at 2.66–2.76 Å
F ×2 at 0.7303 0.7352 0.2115; neighbours 3 Ba at 2.59–2.77 Å
F ×2 at 0.7418 0.1867 0.7554; neighbours 3 Ba at 2.60–2.83 Å
Volume 255.9 Å³ per formula unit, formation energy -2.881 eV/atom

---

### KLiBaZnF6
Space group R3m (No. 160), 150 atoms in the conventional cell
Cell: a = 5.656 Å, c = 69.630 Å
K ×3 at 0.0000 0.0000 0.2979; neighbours 12 F at 2.76–2.98 Å
K ×3 at 0.3333 0.6667 0.2658; neighbours 12 F at 2.80–2.96 Å
K ×3 at 0.0000 0.0000 0.1991; neighbours 12 F at 2.83–2.88 Å
K ×3 at 0.0000 0.0000 0.1004; neighbours 12 F at 2.83–2.85 Å
K ×3 at 0.6667 0.3333 0.0337; neighbours 12 F at 2.83 Å
Ba ×3 at 0.0000 0.0000 0.0012; neighbours 12 F at 2.79–2.83 Å
Ba ×3 at 0.6667 0.3333 0.2330; neighbours 12 F at 2.81–2.83 Å
Ba ×3 at 0.3333 0.6667 0.1680; neighbours 12 F at 2.75–2.87 Å
Ba ×3 at 0.6667 0.3333 0.1342; neighbours 12 F at 2.71–2.89 Å
Ba ×3 at 0.3333 0.6667 0.0669; neighbours 12 F at 2.83 Å
Li ×3 at 0.0000 0.0000 0.2504; neighbours 6 F at 1.99–2.02 Å
Li ×3 at 0.6667 0.3333 0.1829; neighbours 6 F at 2.00 Å
Li ×3 at 0.0000 0.0000 0.1516; neighbours 6 F at 1.93–2.07 Å
Li ×3 at 0.6667 0.3333 0.0837; neighbours 6 F at 1.99–2.01 Å
Li ×3 at 0.3333 0.6667 0.0167; neighbours 6 F at 1.99–2.01 Å
Zn ×3 at 0.3333 0.6667 0.3169; neighbours 6 F at 2.00 Å
Zn ×3 at 0.6667 0.3333 0.2824; neighbours 6 F at 1.97–2.05 Å
Zn ×3 at 0.3333 0.6667 0.1163; neighbours 6 F at 1.99–2.01 Å
Zn ×3 at 0.3333 0.6667 0.2167; neighbours 6 F at 2.00–2.01 Å
Zn ×3 at 0.0000 0.0000 0.0504; neighbours 6 F at 2.00 Å
F ×9 at 0.5004 0.4996 0.0003; neighbours 1 Li at 1.99 Å, 1 Zn at 2.00 Å, 2 Ba at 2.83 Å, 2 K at 2.84–2.98 Å
F ×9 at 0.5042 0.0084 0.3010; neighbours 2 Zn at 2.01–2.05 Å, 1 Ba at 2.83 Å, 3 K at 2.84–2.96 Å
F ×9 at 0.8309 0.1691 0.2661; neighbours 1 Zn at 1.97 Å, 1 Li at 1.99 Å, 3 K at 2.76–2.83 Å, 1 Ba at 2.81 Å
F ×9 at 0.1664 0.3328 0.2331; neighbours 1 Zn at 2.00 Å, 1 Li at 2.02 Å, 2 K at 2.80–2.88 Å, 2 Ba at 2.83 Å
F ×9 at 0.5000 0.5000 0.1998; neighbours 1 Zn at 2.01 Å, 1 Li at 2.01 Å, 2 Ba at 2.75–2.83 Å, 2 K at 2.83 Å
F ×9 at 0.8301 0.6603 0.1657; neighbours 2 Li at 1.93–2.00 Å, 3 Ba at 2.71–2.83 Å, 1 K at 2.86 Å
F ×9 at 0.5001 0.0002 0.1000; neighbours 1 Li at 1.99 Å, 1 Zn at 1.99 Å, 2 Ba at 2.83–2.89 Å, 2 K at 2.83 Å
F ×9 at 0.1697 0.8303 0.1337; neighbours 1 Zn at 2.01 Å, 1 Li at 2.07 Å, 3 Ba at 2.83–2.87 Å, 1 K at 2.85 Å
F ×9 at 0.8330 0.1670 0.0669; neighbours 1 Zn at 2.00 Å, 1 Li at 2.01 Å, 2 K at 2.83–2.85 Å, 2 Ba at 2.83 Å
F ×9 at 0.1668 0.3336 0.0337; neighbours 1 Zn at 2.01 Å, 1 Li at 2.01 Å, 2 Ba at 2.79–2.83 Å, 2 K at 2.83 Å
Volume 128.6 Å³ per formula unit, formation energy -3.341 eV/atom

---

### KLiBaZnF6
Space group F-43m (No. 216), 40 atoms in the conventional cell
Cell: a = 8.004 Å
K ×4 at 0.0000 0.5000 0.5000; neighbours 12 F at 2.83 Å
Ba ×4 at 0.0000 0.0000 0.5000; neighbours 12 F at 2.83 Å
Li ×4 at 0.2500 0.2500 0.2500; neighbours 6 F at 2.00 Å
Zn ×4 at 0.2500 0.2500 0.7500; neighbours 6 F at 2.00 Å
F ×24 at 0.4997 0.2500 0.2500; neighbours 1 Li at 2.00 Å, 1 Zn at 2.00 Å, 2 Ba at 2.83 Å, 2 K at 2.83 Å
Volume 128.2 Å³ per formula unit, formation energy -3.344 eV/atom

---

### KBa2Ni2F9
Space group R3m (No. 160), 42 atoms in the conventional cell
Cell: a = 5.724 Å, c = 20.612 Å
K ×3 at 0.6667 0.3333 0.5449; neighbours 12 F at 2.73–3.04 Å
Ba ×3 at 0.3333 0.6667 0.6653; neighbours 12 F at 2.69–2.86 Å
Ba ×3 at 0.3333 0.6667 0.4594; neighbours 12 F at 2.63–3.04 Å
Ni ×3 at 0.0000 0.0000 0.3908; neighbours 6 F at 1.95–2.04 Å
Ni ×3 at 0.0000 0.0000 0.6062; neighbours 6 F at 1.94–2.06 Å
F ×9 at 0.8302 0.1698 0.4382; neighbours 1 Ni at 1.95 Å, 3 Ba at 2.73–2.90 Å, 1 K at 2.73 Å
F ×9 at 0.1712 0.8288 0.5605; neighbours 1 Ni at 1.94 Å, 2 Ba at 2.63–2.69 Å, 2 K at 2.88 Å
F ×9 at 0.6605 0.8302 0.3345; neighbours 2 Ni at 2.04–2.06 Å, 3 Ba at 2.86–3.04 Å, 1 K at 3.04 Å
Volume 194.9 Å³ per formula unit, formation energy -3.228 eV/atom


## Relaxed crystal structures (±3 kJ/mol per atom)

Ba2La3Si3O12F
Space group P1 (No. 1), 84 atoms in the conventional cell
Cell: a = 9.859 Å, b = 9.894 Å, c = 14.692 Å, α = 90.04 °, β = 90.02 °, γ = 119.69 °
Ba: neighbours 0 to 1 F at 2.58–2.65 Å, 8 to 9 O at 2.57–3.59 Å
La: neighbours 6 to 9 O at 2.34–3.41 Å, 0 to 1 F at 2.34–2.55 Å
Si: neighbours 4 O at 1.61–1.64 Å
O: neighbours 1 Si at 1.61–1.64 Å, 1 to 3 La at 2.34–3.41 Å, 0 to 3 Ba at 2.57–3.59 Å
F: neighbours 1 to 3 La at 2.34–2.55 Å, 0 to 2 Ba at 2.58–2.65 Å
Volume 311.2 Å³ per formula unit, formation energy -7370 kJ/mol

---

LiBaZr2F11
Space group I4/m (No. 87), 60 atoms in the conventional cell
Cell: a = 8.130 Å, c = 11.186 Å
Ba ×4 at 0.0000 0.0000 0.1943; neighbours 12 F at 2.80–2.86 Å
Li ×4 at 0.0000 0.5000 0.2500; neighbours 4 F at 1.94 Å
Zr ×8 at 0.2145 0.6384 0.0000; neighbours 8 F at 2.00–2.17 Å
F ×16 at 0.9276 0.2060 0.6047; neighbours 2 Zr at 2.16 Å, 1 Ba at 2.86 Å
F ×8 at 0.3827 0.3114 0.5000; neighbours 1 Zr at 2.00 Å, 2 Ba at 2.83 Å
F ×16 at 0.6758 0.8899 0.1644; neighbours 1 Li at 1.94 Å, 1 Zr at 2.05 Å, 1 Ba at 2.80 Å
F ×4 at 0.5000 0.0000 0.5000; neighbours 2 Zr at 2.08 Å
Volume 184.8 Å³ per formula unit, formation energy -5759 kJ/mol